Crystal structures (computed, machine-learned potential, ±0.03 eV per atom)

### CaFe3Si2O9
Space group Pnma (No. 62), 60 atoms in the conventional cell
Cell: a = 12.942 Å, b = 5.790 Å, c = 8.757 Å
Ca ×4 at 0.1836 0.2500 0.1264
Fe ×8 at 0.1119 0.4945 0.4434
Fe ×4 at 0.0667 0.7500 0.7610
Si ×4 at 0.0337 0.7500 0.1320
Si ×4 at 0.1848 0.2500 0.7666
O ×4 at 0.9844 0.2500 0.4747
O ×8 at 0.0569 0.5152 0.2298
O ×4 at 0.2152 0.7500 0.3839
O ×8 at 0.1736 0.4841 0.6646
O ×4 at 0.0924 0.2500 0.8950
O ×4 at 0.0933 0.7500 0.9751
O ×4 at 0.1918 0.2500 0.3871
Volume 164.1 Å³ per formula unit, formation energy -37.66 eV per formula unit

---

### MgAl6O10
Space group Cm (No. 8), 136 atoms in the conventional cell
Cell: a = 9.737 Å, b = 5.647 Å, c = 23.038 Å, β = 98.45 °
Mg ×2 at 0.6285 0.5000 0.3749
Mg ×2 at 0.7225 0.0000 0.1685
Mg ×2 at 0.4786 0.0000 0.4254
Mg ×2 at 0.5733 0.5000 0.2198
Al ×2 at 0.8195 0.5000 0.9702
Al ×2 at 0.2981 0.5000 0.9030
Al ×2 at 0.9285 0.0000 0.7755
Al ×4 at 0.0443 0.7553 0.9040
Al ×2 at 0.0821 0.5000 0.7978
Al ×4 at 0.1520 0.2502 0.7038
Al ×2 at 0.0371 0.5000 0.5812
Al ×2 at 0.5056 0.5000 0.5032
Al ×2 at 0.7193 0.5000 0.6090
Al ×2 at 0.7648 0.5000 0.8261
Al ×4 at 0.7564 0.2479 0.5028
Al ×2 at 0.6006 0.0000 0.2979
Al ×2 at 0.8767 0.0000 0.6314
Al ×2 at 0.8035 0.0000 0.3997
Al ×4 at 0.8511 0.2505 0.2979
Al ×2 at 0.1925 0.0000 0.0928
Al ×4 at 0.4471 0.7453 0.0929
Al ×2 at 0.3981 0.0000 0.1951
Al ×2 at 0.6723 0.0000 0.0270
O ×4 at 0.8916 0.7501 0.9407
O ×2 at 0.9459 0.0000 0.8546
O ×2 at 0.6425 0.5000 0.9409
O ×4 at 0.0126 0.2501 0.7522
O ×2 at 0.9534 0.5000 0.8504
O ×2 at 0.0659 0.5000 0.6562
O ×4 at 0.1870 0.2723 0.8515
O ×2 at 0.1424 0.5000 0.9453
O ×2 at 0.2413 0.5000 0.7509
O ×4 at 0.6101 0.2645 0.5506
O ×2 at 0.5636 0.5000 0.6520
O ×2 at 0.7366 0.5000 0.7491
O ×2 at 0.6601 0.5000 0.4625
O ×4 at 0.7884 0.2497 0.6505
O ×2 at 0.8491 0.5000 0.5524
O ×4 at 0.7111 0.7775 0.3488
O ×2 at 0.6746 0.0000 0.4565
O ×2 at 0.7533 0.0000 0.2563
O ×2 at 0.8559 0.0000 0.5503
O ×4 at 0.3977 0.2774 0.4566
O ×2 at 0.9343 0.0000 0.3487
O ×4 at 0.8068 0.2808 0.1439
O ×2 at 0.2678 0.0000 0.2519
O ×2 at 0.3467 0.0000 0.0481
O ×4 at 0.4933 0.7751 0.2517
O ×2 at 0.4496 0.0000 0.3423
O ×2 at 0.5266 0.0000 0.1437
O ×2 at 0.8485 0.0000 0.0525
O ×4 at 0.5979 0.2509 0.0523
O ×2 at 0.5440 0.5000 0.1365
Volume 156.6 Å³ per formula unit, formation energy -58.21 eV per formula unit